Crystal structure (calculated, ±0.03 eV/atom)

### Na9Zn5Nb7P18O72
Space group P1 (No. 1), 111 atoms in the conventional cell
Cell: a = 8.677 Å, b = 8.683 Å, c = 21.884 Å, α = 89.56 °, β = 89.82 °, γ = 60.08 °
Na: neighbours 6 to 8 O at 2.28–2.96 Å
Nb: neighbours 6 O at 1.88–2.10 Å
Zn: neighbours 6 O at 1.93–2.16 Å
P: neighbours 4 O at 1.47–1.62 Å
O: neighbours 1 P at 1.47–1.62 Å, 0 to 1 Zn at 1.93–2.16 Å, 0 to 2 Na at 2.28–2.96 Å, 0 to 1 Nb at 1.88–2.10 Å
Volume 1429.0 Å³ per formula unit, formation energy -2.541 eV/atom